Crystal structures (computed, machine-learned potential, ±0.007 eV/atom)

### S
Space group C2 (No. 5), 80 atoms in the conventional cell
Cell: a = 17.187 Å, b = 8.995 Å, c = 13.824 Å, β = 113.04 °
S ×2; neighbours 2 S at 2.06 Å
S ×2; neighbours 2 S at 2.06 Å
S ×4; neighbours 2 S at 2.06 Å
S ×4; neighbours 2 S at 2.07 Å
S ×4; neighbours 2 S at 2.06 Å
S ×4; neighbours 2 S at 2.06 Å
S ×4; neighbours 2 S at 2.06 Å
S ×4; neighbours 2 S at 2.06 Å
S ×4; neighbours 2 S at 2.06 Å
S ×4; neighbours 2 S at 2.06 Å
S ×4; neighbours 2 S at 2.07 Å
S ×4; neighbours 2 S at 2.06 Å
S ×4; neighbours 2 S at 2.06 Å
S ×4; neighbours 2 S at 2.07 Å
S ×4; neighbours 2 S at 2.06 Å
S ×4; neighbours 2 S at 2.06 Å
S ×4; neighbours 2 S at 2.06 Å
S ×4; neighbours 2 S at 2.06 Å
S ×4; neighbours 2 S at 2.07 Å
S ×4; neighbours 2 S at 2.07 Å
S ×4; neighbours 2 S at 2.06 Å
Volume 24.6 Å³ per formula unit, formation energy 0.000 eV/atom

### S
Space group C2/c (No. 15), 64 atoms in the conventional cell
Cell: a = 19.099 Å, b = 9.411 Å, c = 8.748 Å, β = 100.89 °
S ×8; neighbours 2 S at 2.07 Å
S ×8; neighbours 2 S at 2.07 Å
S ×8; neighbours 2 S at 2.06–2.08 Å
S ×8; neighbours 2 S at 2.06 Å
S ×8; neighbours 2 S at 2.06–2.08 Å
S ×8; neighbours 2 S at 2.05–2.08 Å
S ×8; neighbours 2 S at 2.07 Å
S ×8; neighbours 2 S at 2.05–2.08 Å
Volume 24.1 Å³ per formula unit, formation energy 0.021 eV/atom

### S
Space group P3_221 (No. 154), 9 atoms in the conventional cell
Cell: a = 7.527 Å, c = 4.333 Å
S ×3; neighbours 2 S at 2.07 Å
S ×6; neighbours 2 S at 2.06 Å
Volume 23.6 Å³ per formula unit, formation energy 0.017 eV/atom